Relaxed crystal structures (computed, from a machine-learned potential, ±0.7 kcal/mol per atom)

### Li2S2O7
Space group Pnma (No. 62), 44 atoms in the conventional cell
Cell: a = 13.061 Å, b = 8.164 Å, c = 4.815 Å
Li ×8 at 0.1039 0.5689 0.0996; neighbours 5 O at 1.93–2.11 Å
S ×4 at 0.2166 0.2500 0.2767; neighbours 4 O at 1.43–1.66 Å
S ×4 at 0.0043 0.2500 0.3871; neighbours 4 O at 1.44–1.60 Å
O ×8 at 0.2061 0.3983 0.1206; neighbours 1 S at 1.43 Å, 1 Li at 1.93 Å
O ×4 at 0.3014 0.2500 0.4678; neighbours 1 S at 1.44 Å, 2 Li at 2.03 Å
O ×4 at 0.1195 0.2500 0.4987; neighbours 2 S at 1.60–1.66 Å
O ×8 at 0.9924 0.3982 0.2258; neighbours 1 S at 1.45 Å, 2 Li at 2.03–2.11 Å
O ×4 at 0.9457 0.2500 0.6408; neighbours 1 S at 1.44 Å, 2 Li at 2.04 Å
Volume 128.4 Å³ per formula unit, formation energy -476 kcal/mol

### LiSbS2O8
Space group Pc (No. 7), 96 atoms in the conventional cell
Cell: a = 9.056 Å, b = 9.486 Å, c = 14.287 Å, β = 90.46 °
Li ×2 at 0.7372 0.6870 0.3900; neighbours 4 O at 1.92–2.07 Å
Li ×2 at 0.7808 0.8461 0.8964; neighbours 4 O at 1.99–2.05 Å
Li ×2 at 0.2738 0.1633 0.1062; neighbours 4 O at 1.90–2.08 Å
Li ×2 at 0.0359 0.5864 0.6263; neighbours 4 O at 1.91–2.05 Å
Sb ×2 at 0.8722 0.8539 0.1508; neighbours 3 O at 2.04–2.17 Å
Sb ×2 at 0.6302 0.3579 0.1533; neighbours 4 O at 2.04–2.37 Å
Sb ×2 at 0.3607 0.8458 0.3445; neighbours 4 O at 2.05–2.45 Å
Sb ×2 at 0.1627 0.3488 0.3679; neighbours 4 O at 2.03–2.36 Å
S ×2 at 0.9779 0.8624 0.7272; neighbours 4 O at 1.45–1.50 Å
S ×2 at 0.8539 0.4377 0.4804; neighbours 4 O at 1.44–1.53 Å
S ×2 at 0.6422 0.9233 0.4833; neighbours 4 O at 1.44–1.53 Å
S ×2 at 0.5154 0.6288 0.2326; neighbours 4 O at 1.44–1.55 Å
S ×2 at 0.4837 0.1312 0.2722; neighbours 4 O at 1.45–1.54 Å
S ×2 at 0.3372 0.4319 0.0236; neighbours 4 O at 1.44–1.51 Å
S ×2 at 0.1480 0.9313 0.0111; neighbours 4 O at 1.44–1.52 Å
S ×2 at 0.0209 0.3664 0.7655; neighbours 4 O at 1.45–1.54 Å
O ×2 at 0.0142 0.4498 0.4493; neighbours 1 S at 1.53 Å, 1 Sb at 2.03 Å
O ×2 at 0.9064 0.7146 0.3125; neighbours 1 S at 1.46 Å, 1 Li at 1.92 Å
O ×2 at 0.9702 0.1937 0.3249; neighbours 1 S at 1.50 Å, 1 Li at 2.04 Å, 1 Sb at 2.36 Å
O ×2 at 0.0201 0.0147 0.7329; neighbours 1 S at 1.50 Å, 1 Sb at 2.17 Å
O ×2 at 0.8504 0.4701 0.0626; neighbours 1 S at 1.47 Å, 1 Li at 1.98 Å
O ×2 at 0.8241 0.7102 0.0046; neighbours 1 S at 1.47 Å, 1 Li at 2.05 Å
O ×2 at 0.8347 0.8548 0.6815; neighbours 1 S at 1.45 Å
O ×2 at 0.7566 0.4851 0.4068; neighbours 1 S at 1.44 Å, 1 Li at 1.94 Å
O ×2 at 0.7386 0.9483 0.4042; neighbours 1 S at 1.45 Å, 1 Li at 1.99 Å
O ×2 at 0.6586 0.6313 0.1872; neighbours 1 S at 1.45 Å
O ×2 at 0.6650 0.7748 0.5144; neighbours 1 S at 1.49 Å, 1 Li at 2.07 Å, 1 Sb at 2.37 Å
O ×2 at 0.6592 0.9753 0.0574; neighbours 1 S at 1.44 Å
O ×2 at 0.4784 0.4766 0.2466; neighbours 1 S at 1.50 Å, 1 Sb at 2.23 Å
O ×2 at 0.5319 0.3051 0.8314; neighbours 1 S at 1.55 Å, 1 Li at 2.03 Å, 1 Sb at 2.12 Å
O ×2 at 0.6068 0.2034 0.3162; neighbours 1 S at 1.45 Å, 1 Li at 2.00 Å
O ×2 at 0.4820 0.9350 0.4505; neighbours 1 S at 1.53 Å, 1 Sb at 2.05 Å
O ×2 at 0.4955 0.4489 0.0552; neighbours 1 S at 1.51 Å, 1 Sb at 2.04 Å
O ×2 at 0.3994 0.2917 0.6883; neighbours 1 S at 1.44 Å
O ×2 at 0.4670 0.1989 0.1746; neighbours 1 S at 1.54 Å, 1 Li at 2.03 Å, 1 Sb at 2.14 Å
O ×2 at 0.5114 0.9790 0.2574; neighbours 1 S at 1.48 Å, 1 Sb at 2.24 Å
O ×2 at 0.3249 0.4656 0.4468; neighbours 1 S at 1.47 Å, 1 Sb at 2.15 Å
O ×2 at 0.3166 0.2864 0.9890; neighbours 1 S at 1.48 Å, 1 Li at 2.08 Å, 1 Sb at 2.45 Å
O ×2 at 0.3439 0.1456 0.3201; neighbours 1 S at 1.45 Å
O ×2 at 0.2376 0.4572 0.0995; neighbours 1 S at 1.44 Å, 1 Li at 1.91 Å
O ×2 at 0.2423 0.9669 0.0888; neighbours 1 S at 1.44 Å, 1 Li at 1.90 Å
O ×2 at 0.1615 0.3648 0.8149; neighbours 1 S at 1.45 Å
O ×2 at 0.1786 0.2184 0.4832; neighbours 1 S at 1.50 Å, 1 Sb at 2.06 Å
O ×2 at 0.1573 0.9737 0.4326; neighbours 1 S at 1.44 Å
O ×2 at 0.9786 0.5130 0.7468; neighbours 1 S at 1.47 Å, 1 Li at 1.93 Å
O ×2 at 0.0368 0.2936 0.6699; neighbours 1 S at 1.54 Å, 1 Sb at 2.06 Å
O ×2 at 0.0908 0.7826 0.6765; neighbours 1 S at 1.47 Å, 2 Li at 2.01–2.05 Å
O ×2 at 0.9869 0.9349 0.0410; neighbours 1 S at 1.52 Å, 1 Sb at 2.04 Å
Volume 153.4 Å³ per formula unit, formation energy -457 kcal/mol

### LiSm2SO2
Space group P-3m1 (No. 164), 6 atoms in the conventional cell
Cell: a = 3.651 Å, c = 8.281 Å
Li ×1 at 0.0000 0.0000 0.5000; neighbours 6 O at 2.44 Å
Sm ×2 at 0.3333 0.6667 0.2231; neighbours 3 O at 2.36 Å, 3 S at 2.80 Å
S ×1 at 0.0000 0.0000 0.0000; neighbours 6 Sm at 2.80 Å
O ×2 at 0.3333 0.6667 0.6487; neighbours 3 Sm at 2.36 Å, 3 Li at 2.44 Å
Volume 95.6 Å³ per formula unit, formation energy -368 kcal/mol